## Crystal structures (computed, ±0.05 eV per atom)

### LaHO2
Space group P2_1/m (No. 11), 8 atoms in the conventional cell
Cell: a = 4.440 Å, b = 3.924 Å, c = 6.392 Å, β = 107.43 °
La ×2 at 0.3304 0.7500 0.1930; neighbours 7 O at 2.40–2.62 Å
H ×2 at 0.0228 0.2500 0.4305; neighbours 1 O at 0.96 Å
O ×2 at 0.2400 0.2500 0.9616; neighbours 4 La at 2.40–2.43 Å
O ×2 at 0.2432 0.2500 0.4404; neighbours 1 H at 0.96 Å, 3 La at 2.53–2.62 Å
Volume 53.1 Å³ per formula unit, formation energy -11.30 eV per formula unit

### Er3In5
Space group Cmcm (No. 63), 32 atoms in the conventional cell
Cell: a = 9.710 Å, b = 7.924 Å, c = 10.157 Å
Er ×4 at 0.0000 0.6183 0.2500; neighbours 9 In at 3.05–3.36 Å, 8 Er at 3.94–4.42 Å
Er ×8 at 0.2949 0.5000 0.5000; neighbours 10 In at 3.14–3.42 Å, 7 Er at 3.94–4.42 Å
In ×4 at 0.0000 0.0035 0.2500; neighbours 5 Er at 3.05–3.23 Å, 6 In at 3.09–3.23 Å
In ×8 at 0.0000 0.3062 0.0452; neighbours 4 In at 2.97–3.21 Å, 6 Er at 3.06–3.28 Å
In ×8 at 0.7825 0.2881 0.2500; neighbours 4 In at 2.97–3.23 Å, 6 Er at 3.05–3.42 Å
Volume 195.4 Å³ per formula unit, formation energy -4.67 eV per formula unit

### CoMnFeP3O12
Space group Pm (No. 6), 72 atoms in the conventional cell
Cell: a = 9.635 Å, b = 5.795 Å, c = 14.275 Å, β = 90.34 °
Mn ×1 at 0.2180 0.0000 0.1921; neighbours 6 O at 1.86–2.26 Å
Mn ×1 at 0.2207 0.0000 0.5229; neighbours 6 O at 1.85–2.22 Å
Mn ×1 at 0.2819 0.5000 0.3579; neighbours 6 O at 1.86–2.23 Å
Mn ×1 at 0.7214 0.0000 0.9774; neighbours 6 O at 1.86–2.19 Å
Fe ×1 at 0.2254 0.0000 0.8540; neighbours 6 O at 1.89–2.15 Å
Fe ×1 at 0.2749 0.5000 0.0214; neighbours 6 O at 1.89–2.16 Å
Fe ×1 at 0.2738 0.5000 0.6861; neighbours 6 O at 1.90–2.13 Å
Fe ×1 at 0.7294 0.0000 0.6478; neighbours 6 O at 1.91–2.10 Å
Co ×1 at 0.7320 0.0000 0.3160; neighbours 6 O at 1.84–2.08 Å
Co ×1 at 0.7710 0.5000 0.4819; neighbours 6 O at 1.83–2.11 Å
Co ×1 at 0.7718 0.5000 0.1508; neighbours 6 O at 1.86–2.10 Å
Co ×1 at 0.7709 0.5000 0.8181; neighbours 6 O at 1.85–2.08 Å
P ×1 at 0.0909 0.5000 0.2035; neighbours 4 O at 1.51–1.55 Å
P ×1 at 0.0925 0.5000 0.5338; neighbours 4 O at 1.51–1.56 Å
P ×1 at 0.0911 0.5000 0.8692; neighbours 4 O at 1.51–1.56 Å
P ×1 at 0.4089 0.0000 0.0372; neighbours 4 O at 1.52–1.55 Å
P ×1 at 0.4059 0.0000 0.7021; neighbours 4 O at 1.50–1.56 Å
P ×1 at 0.4088 0.0000 0.3687; neighbours 4 O at 1.52–1.55 Å
P ×1 at 0.5948 0.5000 0.6309; neighbours 4 O at 1.51–1.56 Å
P ×1 at 0.5920 0.5000 0.9644; neighbours 4 O at 1.51–1.56 Å
P ×1 at 0.5933 0.5000 0.2960; neighbours 4 O at 1.52–1.55 Å
P ×1 at 0.9058 0.0000 0.1290; neighbours 4 O at 1.53–1.54 Å
P ×1 at 0.9098 0.0000 0.4624; neighbours 4 O at 1.51–1.56 Å
P ×1 at 0.9048 0.0000 0.7976; neighbours 4 O at 1.51–1.55 Å
O ×1 at 0.0627 0.0000 0.1142; neighbours 1 P at 1.53 Å, 1 Mn at 1.86 Å
O ×1 at 0.0661 0.0000 0.4442; neighbours 1 P at 1.53 Å, 1 Mn at 1.86 Å
O ×1 at 0.0595 0.0000 0.7811; neighbours 1 P at 1.51 Å, 1 Fe at 1.90 Å
O ×1 at 0.1213 0.5000 0.4298; neighbours 1 P at 1.51 Å, 1 Mn at 1.86 Å
O ×1 at 0.1166 0.5000 0.0993; neighbours 1 P at 1.51 Å, 1 Fe at 1.89 Å
O ×1 at 0.1163 0.5000 0.7651; neighbours 1 P at 1.51 Å, 1 Fe at 1.90 Å
O ×2 at 0.1630 0.2938 0.2533; neighbours 1 P at 1.55 Å, 2 Mn at 1.99–2.23 Å
O ×2 at 0.1651 0.2959 0.5852; neighbours 1 P at 1.56 Å, 1 Mn at 2.01 Å, 1 Fe at 2.13 Å
O ×2 at 0.1645 0.2945 0.9192; neighbours 1 P at 1.56 Å, 2 Fe at 2.03–2.16 Å
O ×2 at 0.3367 0.7924 0.0854; neighbours 1 P at 1.55 Å, 1 Fe at 2.01 Å, 1 Mn at 2.26 Å
O ×2 at 0.3317 0.7947 0.7514; neighbours 1 P at 1.56 Å, 2 Fe at 2.02–2.15 Å
O ×2 at 0.3380 0.7942 0.4191; neighbours 1 P at 1.55 Å, 2 Mn at 1.99–2.22 Å
O ×1 at 0.3792 0.0000 0.2641; neighbours 1 P at 1.52 Å, 1 Mn at 1.86 Å
O ×1 at 0.3836 0.0000 0.9323; neighbours 1 P at 1.52 Å, 1 Fe at 1.89 Å
O ×1 at 0.3790 0.0000 0.5969; neighbours 1 P at 1.52 Å, 1 Mn at 1.85 Å
O ×1 at 0.4382 0.5000 0.9449; neighbours 1 P at 1.51 Å, 1 Fe at 1.92 Å
O ×1 at 0.4403 0.5000 0.6129; neighbours 1 P at 1.51 Å, 1 Fe at 1.92 Å
O ×1 at 0.4367 0.5000 0.2807; neighbours 1 P at 1.52 Å, 1 Mn at 1.86 Å
O ×1 at 0.5653 0.0000 0.0549; neighbours 1 P at 1.53 Å, 1 Mn at 1.87 Å
O ×1 at 0.5599 0.0000 0.7195; neighbours 1 P at 1.50 Å, 1 Fe at 1.93 Å
O ×1 at 0.5648 0.0000 0.3842; neighbours 1 P at 1.52 Å, 1 Co at 1.89 Å
O ×1 at 0.6204 0.5000 0.0687; neighbours 1 P at 1.51 Å, 1 Co at 1.87 Å
O ×1 at 0.6218 0.5000 0.4015; neighbours 1 P at 1.53 Å, 1 Co at 1.83 Å
O ×1 at 0.6215 0.5000 0.7359; neighbours 1 P at 1.52 Å, 1 Co at 1.85 Å
O ×2 at 0.6652 0.2947 0.9141; neighbours 1 P at 1.56 Å, 1 Mn at 2.01 Å, 1 Co at 2.08 Å
O ×2 at 0.6681 0.2937 0.5816; neighbours 1 P at 1.56 Å, 1 Fe at 2.03 Å, 1 Co at 2.11 Å
O ×2 at 0.6630 0.2937 0.2462; neighbours 1 P at 1.55 Å, 2 Co at 2.08–2.10 Å
O ×2 at 0.8379 0.7938 0.4121; neighbours 1 P at 1.56 Å, 2 Co at 2.08 Å
O ×2 at 0.8364 0.7923 0.0798; neighbours 1 P at 1.54 Å, 1 Co at 2.07 Å, 1 Mn at 2.19 Å
O ×2 at 0.8331 0.7948 0.7468; neighbours 1 P at 1.55 Å, 1 Co at 2.08 Å, 1 Fe at 2.10 Å
O ×1 at 0.8788 0.0000 0.2344; neighbours 1 P at 1.53 Å, 1 Co at 1.84 Å
O ×1 at 0.8861 0.0000 0.5668; neighbours 1 P at 1.51 Å, 1 Fe at 1.91 Å
O ×1 at 0.8786 0.0000 0.9026; neighbours 1 P at 1.52 Å, 1 Mn at 1.86 Å
O ×1 at 0.9349 0.5000 0.2211; neighbours 1 P at 1.52 Å, 1 Co at 1.86 Å
O ×1 at 0.9375 0.5000 0.5501; neighbours 1 P at 1.51 Å, 1 Co at 1.87 Å
O ×1 at 0.9354 0.5000 0.8868; neighbours 1 P at 1.52 Å, 1 Co at 1.86 Å
Volume 199.2 Å³ per formula unit, formation energy -38.73 eV per formula unit

### AlH3O3
Space group P1 (No. 1), 14 atoms in the conventional cell
Cell: a = 4.881 Å, b = 5.064 Å, c = 5.160 Å, α = 104.21 °, β = 98.30 °, γ = 118.10 °
Al ×1 at 0.8467 0.6873 0.0011; neighbours 6 O at 1.85–1.94 Å
Al ×1 at 0.1710 0.3319 0.9999; neighbours 6 O at 1.86–1.93 Å
H ×1 at 0.5237 0.8859 0.2200; neighbours 1 O at 0.96 Å
H ×1 at 0.2877 0.1800 0.4160; neighbours 1 O at 0.98 Å
H ×1 at 0.0824 0.5528 0.6154; neighbours 1 O at 0.96 Å
H ×1 at 0.7535 0.3239 0.2379; neighbours 1 O at 0.96 Å
H ×1 at 0.4678 0.1114 0.7716; neighbours 1 O at 0.97 Å
H ×1 at 0.7246 0.8429 0.5946; neighbours 1 O at 0.98 Å
O ×1 at 0.4383 0.2896 0.7856; neighbours 1 H at 0.97 Å, 2 Al at 1.88–1.94 Å
O ×1 at 0.9581 0.4816 0.2264; neighbours 1 H at 0.96 Å, 2 Al at 1.92 Å
O ×1 at 0.0656 0.5465 0.7980; neighbours 1 H at 0.96 Å, 2 Al at 1.85 Å
O ×1 at 0.2327 0.0972 0.2119; neighbours 1 H at 0.98 Å, 2 Al at 1.89–1.91 Å
O ×1 at 0.5778 0.7262 0.2236; neighbours 1 H at 0.96 Å, 2 Al at 1.91–1.93 Å
O ×1 at 0.7953 0.9259 0.7992; neighbours 1 H at 0.98 Å, 2 Al at 1.85–1.88 Å
Volume 52.0 Å³ per formula unit, formation energy -13.87 eV per formula unit

### GdSF
Space group P4/nmm (No. 129), 6 atoms in the conventional cell, origin choice 2
Cell: a = 3.808 Å, c = 6.800 Å
Gd ×2 at 0.7500 0.7500 0.7715; neighbours 4 F at 2.46 Å, 5 S at 2.82–2.84 Å
S ×2 at 0.2500 0.2500 0.6461; neighbours 5 Gd at 2.82–2.84 Å
F ×2 at 0.2500 0.7500 0.0000; neighbours 4 Gd at 2.46 Å
Volume 49.3 Å³ per formula unit, formation energy -9.97 eV per formula unit
Same arrangement of atoms: YSF, LaTeCl, NpSO

### LiMgPtSb
Space group F-43m (No. 216), 16 atoms in the conventional cell
Cell: a = 6.432 Å
Li ×4 at 0.2500 0.7500 0.7500; neighbours 4 Mg at 2.79 Å, 4 Sb at 2.79 Å, 6 Pt at 3.22 Å
Mg ×4 at 0.0000 0.0000 0.5000; neighbours 4 Pt at 2.79 Å, 4 Li at 2.79 Å, 6 Sb at 3.22 Å
Sb ×4 at 0.5000 0.5000 0.0000; neighbours 4 Li at 2.79 Å, 4 Pt at 2.79 Å, 6 Mg at 3.22 Å
Pt ×4 at 0.2500 0.7500 0.2500; neighbours 4 Mg at 2.79 Å, 4 Sb at 2.79 Å, 6 Li at 3.22 Å
Volume 66.5 Å³ per formula unit, formation energy -2.48 eV per formula unit
Same arrangement of atoms: MnCoPdSn, MnRhNiSn, VFeCoGa, VFeCoSb

### MgMo3WTe2Se4S2
Space group P1 (No. 1), 13 atoms in the conventional cell
Cell: a = 3.295 Å, b = 3.296 Å, c = 38.914 Å, α = 88.31 °, β = 89.33 °, γ = 60.01 °
Mg ×1 at 0.2135 0.5507 0.8057; neighbours 2 Se at 2.82 Å
Te ×1 at 0.1913 0.7370 0.3102; neighbours 3 Mo at 2.68 Å, 6 Te at 3.30 Å
Te ×1 at 0.1962 0.7008 0.4072; neighbours 3 Mo at 2.68 Å, 6 Te at 3.30 Å
Mo ×1 at 0.5541 0.8370 0.9210; neighbours 6 Se at 2.52 Å
Mo ×1 at 0.8746 0.2663 0.6903; neighbours 6 Se at 2.52 Å
Mo ×1 at 0.8604 0.3855 0.3586; neighbours 6 Te at 2.68 Å, 6 Mo at 3.30 Å
W ×1 at 0.2051 0.6609 0.5295; neighbours 6 S at 2.44 Å
Se ×1 at 0.2057 0.6158 0.6476; neighbours 3 Mo at 2.52 Å
Se ×1 at 0.2229 0.4877 0.9636; neighbours 3 Mo at 2.52 Å
Se ×1 at 0.2187 0.5196 0.8781; neighbours 3 Mo at 2.53 Å, 1 Mg at 2.82 Å
Se ×1 at 0.2101 0.5837 0.7331; neighbours 3 Mo at 2.53 Å, 1 Mg at 2.82 Å
S ×1 at 0.8737 0.3130 0.5686; neighbours 3 W at 2.44 Å
S ×1 at 0.8699 0.3420 0.4903; neighbours 3 W at 2.44 Å
Volume 365.9 Å³ per formula unit, formation energy -7.35 eV per formula unit

### MgZrSi2O7
Space group Imma (No. 74), 44 atoms in the conventional cell
Cell: a = 6.445 Å, b = 6.657 Å, c = 9.205 Å
Mg ×4 at 0.2500 0.2500 0.7500; neighbours 8 O at 1.98–2.38 Å
Zr ×4 at 0.0000 0.0000 0.0000; neighbours 8 O at 2.03–2.32 Å
Si ×4 at 0.2500 0.2500 0.2500; neighbours 6 O at 1.75 Å
Si ×4 at 0.5000 0.5000 0.0000; neighbours 6 O at 1.77–1.80 Å
O ×4 at 0.0000 0.2500 0.1752; neighbours 2 Si at 1.75 Å, 2 Zr at 2.32 Å
O ×4 at 0.5000 0.7500 0.0750; neighbours 2 Si at 1.80 Å, 2 Mg at 2.28 Å
O ×16 at 0.2039 0.0570 0.3777; neighbours 2 Si at 1.77 Å, 1 Zr at 2.25 Å, 1 Mg at 2.38 Å
O ×4 at 0.0000 0.2500 0.8743; neighbours 2 Mg at 1.98 Å, 2 Zr at 2.03 Å
Volume 98.7 Å³ per formula unit, formation energy -36.03 eV per formula unit